# K3AsM6, M = Cl, Br and I, space group Fm-3m (No. 225) (computed, ±3 kJ/mol per atom)

compound  a (Å)   M–As distance (Å)  energy of formation (kJ/mol)
K3AsCl6   10.661  2.46               −1528
K3AsBr6   11.231  2.60               −1228
K3AsI6    12.077  2.82               −913


# K3ESe3, E = As, Sb and Bi, space group P2_13 (No. 198)

- K3AsSe3: a 9.620 Å, formation energy from the elements −714 kJ/mol
- K3SbSe3: a 9.690 Å, formation energy from the elements −747 kJ/mol
- K3BiSe3: a 9.677 Å, formation energy from the elements −722 kJ/mol


# K3ZF6, Z = Ga, In and Tl, space group Fm-3m (No. 225) (±0.7 kcal/mol per atom)

| compound | a (Å) | volume per formula unit (Å³) | Z–F distance (Å) | formation energy (kcal/mol) |
| --- | --- | --- | --- | --- |
| K3GaF6 | 8.644 | 161.4 | 1.88 | −705 |
| K3InF6 | 8.998 | 182.1 | 2.05 | −673 |
| K3TlF6 | 9.145 | 191.2 | 2.13 | −589 |